## Crystal structure (calculated, ±0.03 eV per atom)

Rb4LiSe4O14
Space group P1 (No. 1), 23 atoms in the conventional cell
Cell: a = 7.499 Å, b = 7.636 Å, c = 7.727 Å, α = 86.27 °, β = 67.43 °, γ = 87.09 °
Rb ×1 at 0.2806 0.6373 0.1817; neighbours 9 O at 2.82–3.44 Å
Rb ×1 at 0.6781 0.8191 0.5260; neighbours 10 O at 2.86–3.75 Å
Rb ×1 at 0.7326 0.3397 0.7750; neighbours 9 O at 2.83–3.19 Å
Rb ×1 at 0.2877 0.1565 0.4899; neighbours 8 O at 2.83–3.50 Å
Li ×1 at 0.8653 0.0858 0.1820; neighbours 4 O at 1.88–1.97 Å
Se ×1 at 0.2178 0.6236 0.6983; neighbours 4 O at 1.60–1.80 Å
Se ×1 at 0.8329 0.8319 0.9146; neighbours 4 O at 1.61–1.77 Å
Se ×1 at 0.7504 0.3880 0.3016; neighbours 4 O at 1.62–1.66 Å
Se ×1 at 0.2664 0.1548 0.0028; neighbours 3 O at 1.64–1.66 Å
O ×1 at 0.1079 0.4771 0.6403; neighbours 1 Se at 1.60 Å, 3 Rb at 2.83–3.44 Å
O ×1 at 0.9052 0.9893 0.7563; neighbours 1 Se at 1.61 Å, 3 Rb at 2.90–3.26 Å
O ×1 at 0.8835 0.5012 0.3760; neighbours 1 Se at 1.63 Å, 3 Rb at 2.87–3.05 Å
O ×1 at 0.1234 0.0115 0.1585; neighbours 1 Se at 1.66 Å, 1 Li at 1.93 Å, 3 Rb at 3.06–3.75 Å
O ×1 at 0.2823 0.7872 0.5473; neighbours 1 Se at 1.61 Å, 3 Rb at 2.83–3.12 Å
O ×1 at 0.6957 0.6972 0.8770; neighbours 1 Se at 1.61 Å, 3 Rb at 2.86–3.13 Å
O ×1 at 0.7064 0.1942 0.4187; neighbours 1 Se at 1.66 Å, 1 Li at 1.97 Å, 3 Rb at 2.93–3.11 Å
O ×1 at 0.3816 0.2626 0.1036; neighbours 1 Se at 1.64 Å, 3 Rb at 2.86–2.96 Å
O ×1 at 0.3760 0.5532 0.7817; neighbours 1 Se at 1.61 Å, 3 Rb at 3.00–3.11 Å
O ×1 at 0.7478 0.8964 0.1270; neighbours 1 Se at 1.62 Å, 1 Li at 1.88 Å, 1 Rb at 2.95 Å
O ×1 at 0.5469 0.4919 0.3317; neighbours 1 Se at 1.62 Å, 3 Rb at 2.82–3.37 Å
O ×1 at 0.4172 0.0566 0.8174; neighbours 1 Se at 1.64 Å, 3 Rb at 3.00–3.19 Å
O ×1 at 0.0436 0.7135 0.9089; neighbours 2 Se at 1.77–1.80 Å, 1 Rb at 3.25 Å
O ×1 at 0.8707 0.3314 0.0837; neighbours 1 Se at 1.65 Å, 1 Li at 1.97 Å, 1 Rb at 2.94 Å
Volume 407.6 Å³ per formula unit, formation energy -31.33 eV per formula unit

## Crystal structures (±0.03 eV/atom)

Rb4LiSe4O14
Space group P1 (No. 1), 23 atoms in the conventional cell
Cell: a = 7.549 Å, b = 7.604 Å, c = 7.929 Å, α = 89.14 °, β = 86.24 °, γ = 61.71 °
Rb ×1; neighbours 10 O at 2.91–3.49 Å
Rb ×1; neighbours 10 O at 2.89–3.71 Å
Rb ×1; neighbours 8 O at 2.74–3.16 Å
Rb ×1; neighbours 9 O at 2.77–3.46 Å
Li ×1; neighbours 4 O at 1.91–2.01 Å
Se ×1; neighbours 4 O at 1.63–1.68 Å
Se ×1; neighbours 3 O at 1.64–1.68 Å
Se ×1; neighbours 4 O at 1.60–1.79 Å
Se ×1; neighbours 4 O at 1.60–1.78 Å
O ×1; neighbours 1 Se at 1.63 Å, 3 Rb at 2.77–3.40 Å
O ×1; neighbours 1 Se at 1.68 Å, 1 Li at 2.01 Å, 3 Rb at 2.87–3.53 Å
O ×1; neighbours 1 Se at 1.60 Å, 3 Rb at 2.91–2.97 Å
O ×1; neighbours 1 Se at 1.61 Å, 3 Rb at 2.97–3.17 Å
O ×1; neighbours 1 Se at 1.64 Å, 3 Rb at 2.80–2.99 Å
O ×1; neighbours 1 Se at 1.64 Å, 3 Rb at 2.74–3.00 Å
O ×1; neighbours 1 Se at 1.61 Å, 3 Rb at 2.90–3.14 Å
O ×1; neighbours 1 Se at 1.63 Å, 1 Li at 1.92 Å, 3 Rb at 3.10–3.26 Å
O ×1; neighbours 1 Se at 1.63 Å, 3 Rb at 2.78–3.19 Å
O ×1; neighbours 1 Se at 1.67 Å, 1 Li at 1.97 Å, 3 Rb at 2.97–3.42 Å
O ×1; neighbours 1 Se at 1.62 Å, 1 Li at 1.91 Å, 2 Rb at 3.05–3.49 Å
O ×1; neighbours 1 Se at 1.60 Å, 2 Rb at 2.89–2.96 Å
O ×1; neighbours 1 Se at 1.68 Å, 2 Rb at 3.47–3.71 Å
O ×1; neighbours 2 Se at 1.78 Å, 1 Rb at 3.46 Å
Volume 399.9 Å³ per formula unit, formation energy -1.346 eV/atom

---

RbLi7Si2O8
Space group C2/m (No. 12), 72 atoms in the conventional cell
Cell: a = 15.503 Å, b = 6.313 Å, c = 7.700 Å, β = 90.54 °
Rb ×4; neighbours 9 O at 2.91–3.55 Å
Li ×8; neighbours 4 O at 1.88–2.36 Å
Li ×4; neighbours 4 O at 1.89–2.02 Å
Li ×8; neighbours 4 O at 1.88–2.40 Å
Li ×2; neighbours 4 O at 1.96–2.01 Å
Li ×4; neighbours 4 O at 1.87–2.02 Å
Li ×2; neighbours 4 O at 2.00–2.06 Å
Si ×4; neighbours 4 O at 1.63 Å
Si ×4; neighbours 4 O at 1.63 Å
O ×4; neighbours 1 Si at 1.64 Å, 4 Li at 1.90–2.06 Å, 1 Rb at 3.55 Å
O ×8; neighbours 1 Si at 1.63 Å, 3 Li at 1.91–2.40 Å, 2 Rb at 2.93–2.96 Å
O ×4; neighbours 1 Si at 1.64 Å, 4 Li at 1.89–2.00 Å
O ×4; neighbours 1 Si at 1.63 Å, 4 Li at 1.88–2.01 Å
O ×8; neighbours 1 Si at 1.63 Å, 3 Li at 1.91–2.36 Å, 2 Rb at 2.91–3.02 Å
O ×4; neighbours 1 Si at 1.64 Å, 4 Li at 1.87–1.96 Å
Volume 188.4 Å³ per formula unit, formation energy -2.634 eV/atom